Crystal structures (computed, ±0.7 kcal/mol per atom)

### LiFeSiO4
Space group R-3 (No. 148), 126 atoms in the conventional cell
Cell: a = 13.672 Å, c = 9.212 Å
Li ×18 at 0.8775 0.3525 0.5796; neighbours 4 O at 1.94–2.09 Å
Fe ×18 at 0.9805 0.2004 0.9112; neighbours 4 O at 1.82–1.91 Å
Si ×18 at 0.8730 0.3529 0.9103; neighbours 4 O at 1.60–1.65 Å
O ×18 at 0.8971 0.1240 0.0690; neighbours 2 Fe at 1.82 Å, 1 Li at 1.94 Å
O ×18 at 0.9833 0.3407 0.8955; neighbours 1 Si at 1.60 Å, 1 Fe at 1.90 Å, 1 Li at 1.94 Å
O ×18 at 0.8655 0.4067 0.0619; neighbours 1 Si at 1.61 Å, 1 Fe at 1.91 Å, 1 Li at 1.95 Å
O ×18 at 0.8686 0.4274 0.7729; neighbours 2 Si at 1.64 Å, 1 Li at 2.09 Å
Volume 82.8 Å³ per formula unit, formation energy -401 kcal/mol

---

### Li3V4P9O32
Space group P2_1 (No. 4), 96 atoms in the conventional cell
Cell: a = 6.167 Å, b = 14.322 Å, c = 14.268 Å, β = 91.19 °
Li ×2 at 0.4298 0.0026 0.2510; neighbours 4 O at 2.05–2.17 Å
Li ×2 at 0.9306 0.0029 0.2500; neighbours 4 O at 2.04–2.10 Å
Li ×2 at 0.2355 0.5717 0.2589; neighbours 4 O at 2.11–2.19 Å
V ×2 at 0.4034 0.1483 0.6006; neighbours 6 O at 1.83–1.94 Å
V ×2 at 0.6229 0.3451 0.0945; neighbours 6 O at 1.82–1.96 Å
V ×2 at 0.1013 0.1506 0.8961; neighbours 6 O at 1.82–1.96 Å
V ×2 at 0.1141 0.8451 0.5947; neighbours 6 O at 1.84–1.95 Å
P ×2 at 0.8915 0.8367 0.9623; neighbours 4 O at 1.50–1.60 Å
P ×2 at 0.6597 0.8010 0.2328; neighbours 4 O at 1.48–1.60 Å
P ×2 at 0.6504 0.1979 0.2696; neighbours 4 O at 1.48–1.60 Å
P ×2 at 0.1575 0.0176 0.4498; neighbours 4 O at 1.48–1.60 Å
P ×2 at 0.7495 0.4993 0.2511; neighbours 4 O at 1.51–1.54 Å
P ×2 at 0.1463 0.9805 0.0506; neighbours 4 O at 1.48–1.59 Å
P ×2 at 0.5951 0.2066 0.9078; neighbours 4 O at 1.49–1.59 Å
P ×2 at 0.6017 0.7886 0.5885; neighbours 4 O at 1.50–1.60 Å
P ×2 at 0.0911 0.6581 0.4534; neighbours 4 O at 1.48–1.59 Å
O ×2 at 0.3380 0.9323 0.0057; neighbours 1 P at 1.52 Å, 1 V at 1.92 Å
O ×2 at 0.5300 0.2948 0.8452; neighbours 2 P at 1.59 Å
O ×2 at 0.0709 0.0624 0.9863; neighbours 1 P at 1.55 Å, 1 V at 1.82 Å
O ×2 at 0.2873 0.6220 0.4013; neighbours 1 P at 1.52 Å, 1 V at 1.94 Å, 1 Li at 2.17 Å
O ×2 at 0.5894 0.6370 0.1003; neighbours 1 P at 1.52 Å, 1 V at 1.92 Å
O ×2 at 0.0971 0.1524 0.6163; neighbours 1 P at 1.51 Å, 1 V at 1.91 Å
O ×2 at 0.8418 0.2477 0.3173; neighbours 1 P at 1.53 Å, 1 V at 1.89 Å
O ×2 at 0.3908 0.2415 0.5050; neighbours 1 P at 1.50 Å, 1 V at 1.91 Å
O ×2 at 0.0817 0.9275 0.4967; neighbours 1 P at 1.53 Å, 1 V at 1.84 Å
O ×2 at 0.8810 0.7424 0.0070; neighbours 1 P at 1.50 Å, 1 V at 1.91 Å
O ×2 at 0.5771 0.5576 0.3014; neighbours 1 P at 1.54 Å, 1 V at 1.91 Å, 1 Li at 2.19 Å
O ×2 at 0.6501 0.5579 0.4939; neighbours 1 P at 1.53 Å, 1 V at 1.89 Å
O ×2 at 0.2083 0.6611 0.1367; neighbours 1 P at 1.53 Å, 1 V at 1.96 Å, 1 Li at 2.17 Å
O ×2 at 0.8536 0.7494 0.1929; neighbours 1 P at 1.53 Å, 1 V at 1.92 Å
O ×2 at 0.1063 0.9425 0.6825; neighbours 1 P at 1.52 Å, 1 V at 1.88 Å
O ×2 at 0.9586 0.0881 0.4633; neighbours 2 P at 1.59 Å
O ×2 at 0.4226 0.8603 0.5959; neighbours 1 P at 1.51 Å, 1 V at 1.91 Å
O ×2 at 0.5853 0.2531 0.1812; neighbours 1 P at 1.54 Å, 1 V at 1.82 Å
O ×2 at 0.5669 0.7439 0.3148; neighbours 1 P at 1.55 Å, 1 V at 1.83 Å
O ×2 at 0.0678 0.8455 0.8903; neighbours 1 P at 1.52 Å, 1 V at 1.92 Å
O ×2 at 0.1297 0.7512 0.4964; neighbours 1 P at 1.48 Å, 1 V at 1.95 Å
O ×2 at 0.3202 0.3676 0.0806; neighbours 1 P at 1.50 Å, 1 V at 1.90 Å
O ×2 at 0.8131 0.8330 0.6173; neighbours 1 P at 1.50 Å, 1 V at 1.90 Å
O ×2 at 0.6140 0.4416 0.1831; neighbours 1 P at 1.51 Å, 1 V at 1.87 Å
O ×2 at 0.3194 0.5966 0.7474; neighbours 1 P at 1.48 Å, 2 Li at 2.04 Å
O ×2 at 0.1892 0.0075 0.3476; neighbours 1 P at 1.48 Å, 2 Li at 2.05–2.10 Å
O ×2 at 0.9179 0.5615 0.2028; neighbours 1 P at 1.54 Å, 1 V at 1.90 Å, 1 Li at 2.11 Å
O ×2 at 0.8227 0.5065 0.8495; neighbours 1 P at 1.48 Å, 2 Li at 2.10 Å
O ×2 at 0.6920 0.9013 0.2541; neighbours 1 P at 1.48 Å, 2 Li at 2.07–2.17 Å
O ×2 at 0.0516 0.4091 0.9553; neighbours 2 P at 1.59 Å
O ×2 at 0.4481 0.2084 0.3368; neighbours 2 P at 1.60 Å
O ×2 at 0.6429 0.2435 0.0036; neighbours 1 P at 1.49 Å, 1 V at 1.96 Å
Volume 630.0 Å³ per formula unit, formation energy -2759 kcal/mol